Relaxed crystal structures (calculated, from a machine-learned potential, ±0.05 eV/atom)

Mn3Cr5O16
Space group Cm (No. 8), 48 atoms in the conventional cell
Cell: a = 9.836 Å, b = 5.684 Å, c = 8.676 Å, β = 90.54 °
Mn ×2 at 0.8294 0.0000 0.2143; neighbours 6 O at 1.87–1.95 Å
Mn ×4 at 0.4143 0.2462 0.7128; neighbours 6 O at 1.87–1.94 Å, 1 Mn at 2.80 Å
Cr ×4 at 0.5807 0.2513 0.2066; neighbours 6 O at 1.83–1.96 Å
Cr ×2 at 0.6704 0.0000 0.4865; neighbours 6 O at 1.84–1.93 Å
Cr ×2 at 0.1625 0.0000 0.7024; neighbours 6 O at 1.83–1.95 Å
Cr ×2 at 0.3328 0.0000 0.9858; neighbours 6 O at 1.91–1.94 Å
O ×4 at 0.5850 0.2491 0.6028; neighbours 2 Cr at 1.83–1.93 Å, 1 Mn at 1.94 Å
O ×2 at 0.5265 0.0000 0.3395; neighbours 3 Cr at 1.90–1.91 Å
O ×2 at 0.6688 0.0000 0.0966; neighbours 1 Mn at 1.87 Å, 2 Cr at 1.93 Å
O ×2 at 0.9976 0.0000 0.3198; neighbours 1 Mn at 1.88 Å, 2 Cr at 1.91 Å
O ×2 at 0.9964 0.0000 0.8191; neighbours 2 Mn at 1.89 Å, 1 Cr at 1.93 Å
O ×4 at 0.7411 0.2182 0.3399; neighbours 1 Mn at 1.87 Å, 2 Cr at 1.91–1.96 Å
O ×2 at 0.1712 0.0000 0.1070; neighbours 3 Cr at 1.88–1.91 Å
O ×2 at 0.8291 0.0000 0.6013; neighbours 1 Cr at 1.84 Å, 2 Mn at 1.92 Å
O ×4 at 0.2610 0.2166 0.8380; neighbours 1 Mn at 1.87 Å, 2 Cr at 1.91–1.95 Å
O ×2 at 0.3361 0.0000 0.5972; neighbours 2 Mn at 1.88 Å, 1 Cr at 1.94 Å
O ×4 at 0.4172 0.2447 0.1035; neighbours 2 Cr at 1.83–1.91 Å, 1 Mn at 1.95 Å
O ×2 at 0.4806 0.0000 0.8392; neighbours 2 Mn at 1.89 Å, 1 Cr at 1.94 Å
Volume 242.5 Å³ per formula unit, formation energy -1.862 eV/atom

---

EuMnSnNbO6
Space group P1 (No. 1), 10 atoms in the conventional cell
Cell: a = 5.465 Å, b = 5.522 Å, c = 5.688 Å, α = 61.32 °, β = 61.48 °, γ = 89.85 °
Eu ×1 at 0.7636 0.2373 0.4831; neighbours 12 O at 2.58–3.19 Å
Mn ×1 at 0.0057 0.0028 0.9889; neighbours 6 O at 1.91–2.32 Å
Nb ×1 at 0.5071 0.4906 0.9863; neighbours 6 O at 1.88–2.10 Å
Sn ×1 at 0.2891 0.7246 0.4241; neighbours 6 O at 2.20–2.85 Å
O ×1 at 0.1921 0.7070 0.0731; neighbours 1 Mn at 1.91 Å, 1 Nb at 2.09 Å, 1 Sn at 2.34 Å, 2 Eu at 2.58–3.19 Å
O ×1 at 0.7798 0.2781 0.9976; neighbours 1 Nb at 1.90 Å, 1 Mn at 1.96 Å, 2 Eu at 2.62–3.08 Å, 1 Sn at 2.85 Å
O ×1 at 0.2513 0.2141 0.0316; neighbours 1 Nb at 1.91 Å, 1 Mn at 1.95 Å, 1 Sn at 2.64 Å, 2 Eu at 2.74–2.98 Å
O ×1 at 0.7146 0.8038 0.9953; neighbours 1 Mn at 1.91 Å, 1 Nb at 2.10 Å, 1 Sn at 2.26 Å, 2 Eu at 2.62–3.15 Å
O ×1 at 0.7007 0.7394 0.5416; neighbours 1 Nb at 1.88 Å, 1 Mn at 2.32 Å, 2 Eu at 2.61–2.95 Å, 1 Sn at 2.65 Å
O ×1 at 0.2962 0.3022 0.4782; neighbours 1 Nb at 2.09 Å, 1 Mn at 2.17 Å, 1 Sn at 2.20 Å, 2 Eu at 2.59–2.92 Å
Volume 126.5 Å³ per formula unit, formation energy -2.487 eV/atom

---

MgZnCo4O8
Space group Cm (No. 8), 28 atoms in the conventional cell
Cell: a = 14.504 Å, b = 2.876 Å, c = 8.336 Å, β = 122.32 °
Mg ×2 at 0.7541 0.5000 0.7568; neighbours 6 O at 2.02–2.24 Å
Zn ×2 at 0.4738 0.0000 0.0470; neighbours 5 O at 1.98–2.08 Å
Co ×2 at 0.5544 0.0000 0.4192; neighbours 6 O at 1.85–2.10 Å
Co ×2 at 0.5646 0.5000 0.8060; neighbours 4 O at 1.83–1.86 Å
Co ×2 at 0.3091 0.5000 0.1237; neighbours 6 O at 1.85–1.93 Å
Co ×2 at 0.2309 0.0000 0.3907; neighbours 5 O at 1.83–1.99 Å
O ×2 at 0.2633 0.5000 0.2930; neighbours 3 Co at 1.83–1.85 Å
O ×2 at 0.4045 0.0000 0.2546; neighbours 3 Co at 1.85–1.89 Å
O ×2 at 0.4952 0.0000 0.8318; neighbours 2 Co at 1.83 Å, 1 Zn at 1.98 Å
O ×2 at 0.5819 0.5000 0.6017; neighbours 3 Co at 1.85–1.97 Å, 1 Mg at 2.11 Å
O ×2 at 0.5690 0.5000 0.2497; neighbours 3 Co at 1.99–2.10 Å, 2 Zn at 2.08 Å
O ×2 at 0.8510 0.0000 0.9395; neighbours 1 Co at 1.93 Å, 2 Mg at 2.02 Å, 2 Zn at 2.08 Å
O ×2 at 0.7247 0.0000 0.5472; neighbours 3 Co at 1.98–2.10 Å, 2 Mg at 2.12 Å
O ×2 at 0.7142 0.5000 0.9815; neighbours 3 Co at 1.86–1.90 Å, 1 Mg at 2.24 Å
Volume 146.9 Å³ per formula unit, formation energy -1.433 eV/atom

---

Ca3In2Ga4
Space group P3m1 (No. 156), 18 atoms in the conventional cell
Cell: a = 4.604 Å, c = 22.294 Å
Ca ×1 at 0.3333 0.6667 0.2564; neighbours 6 Ga at 3.04–3.41 Å, 6 In at 3.09–3.57 Å, 2 Ca at 3.60–3.96 Å
Ca ×1 at 0.3333 0.6667 0.5869; neighbours 9 Ga at 3.04–3.54 Å, 3 In at 3.11 Å, 2 Ca at 3.60–3.77 Å
Ca ×1 at 0.3333 0.6667 0.9171; neighbours 9 Ga at 3.04–3.53 Å, 3 In at 3.11 Å, 2 Ca at 3.61–3.76 Å
Ca ×1 at 0.3333 0.6667 0.0790; neighbours 6 Ga at 3.04–3.41 Å, 6 In at 3.09–3.57 Å, 2 Ca at 3.61–3.96 Å
Ca ×1 at 0.3333 0.6667 0.4180; neighbours 9 Ga at 3.02–3.40 Å, 3 In at 3.42 Å, 2 Ca at 3.60–3.77 Å
Ca ×1 at 0.3333 0.6667 0.7483; neighbours 9 Ga at 3.02–3.41 Å, 3 In at 3.42 Å, 2 Ca at 3.60–3.76 Å
In ×1 at 0.0000 0.0000 0.1856; neighbours 3 In at 2.78 Å, 1 Ga at 3.06 Å, 6 Ca at 3.09–3.57 Å
In ×1 at 0.0000 0.0000 0.5142; neighbours 4 Ga at 2.75–3.09 Å, 6 Ca at 3.11–3.42 Å
In ×1 at 0.0000 0.0000 0.8445; neighbours 4 Ga at 2.75–3.09 Å, 6 Ca at 3.11–3.42 Å
In ×1 at 0.6667 0.3333 0.1497; neighbours 3 In at 2.78 Å, 1 Ga at 3.06 Å, 6 Ca at 3.09–3.57 Å
Ga ×1 at 0.6667 0.3333 0.4823; neighbours 3 In at 2.75 Å, 1 Ga at 2.90 Å, 6 Ca at 3.02–3.54 Å
Ga ×1 at 0.6667 0.3333 0.8126; neighbours 3 In at 2.75 Å, 1 Ga at 2.90 Å, 6 Ca at 3.02–3.53 Å
Ga ×1 at 0.6667 0.3333 0.0124; neighbours 3 Ga at 2.74 Å, 6 Ca at 3.04–3.40 Å, 1 In at 3.06 Å
Ga ×1 at 0.6667 0.3333 0.3522; neighbours 4 Ga at 2.74–2.90 Å, 6 Ca at 3.04–3.41 Å
Ga ×1 at 0.6667 0.3333 0.6824; neighbours 4 Ga at 2.74–2.90 Å, 6 Ca at 3.04–3.41 Å
Ga ×1 at 0.0000 0.0000 0.3227; neighbours 3 Ga at 2.74 Å, 6 Ca at 3.04–3.40 Å, 1 In at 3.06 Å
Ga ×1 at 0.0000 0.0000 0.6527; neighbours 3 Ga at 2.74 Å, 6 Ca at 3.04–3.41 Å, 1 In at 3.09 Å
Ga ×1 at 0.0000 0.0000 0.9830; neighbours 3 Ga at 2.74 Å, 6 Ca at 3.04–3.41 Å, 1 In at 3.09 Å
Volume 204.6 Å³ per formula unit, formation energy -0.503 eV/atom

---

ZnTiO3
Space group P-1 (No. 2), 10 atoms in the conventional cell
Cell: a = 5.454 Å, b = 5.476 Å, c = 5.720 Å, α = 65.19 °, β = 68.00 °, γ = 70.23 °
Ti ×2 at 0.9074 0.7526 0.0797; neighbours 5 O at 1.75–1.99 Å, 1 Ti at 2.88 Å
Zn ×2 at 0.5820 0.4495 0.7446; neighbours 5 O at 1.92–2.19 Å
O ×2 at 0.6530 0.7009 0.3841; neighbours 1 Ti at 1.75 Å, 2 Zn at 1.92–2.19 Å
O ×2 at 0.1503 0.8950 0.1548; neighbours 2 Ti at 1.83–1.99 Å, 1 Zn at 1.97 Å
O ×2 at 0.2285 0.4549 0.0431; neighbours 2 Ti at 1.96–1.99 Å, 2 Zn at 2.04–2.16 Å
Volume 70.2 Å³ per formula unit, formation energy -2.560 eV/atom

---

SrMnP2O8
Space group P-1 (No. 2), 24 atoms in the conventional cell
Cell: a = 5.393 Å, b = 6.735 Å, c = 8.914 Å, α = 109.40 °, β = 99.85 °, γ = 98.81 °
Sr ×2 at 0.2813 0.7541 0.0416; neighbours 9 O at 2.37–3.07 Å
Mn ×2 at 0.6516 0.8472 0.5623; neighbours 6 O at 1.81–2.17 Å
P ×2 at 0.3793 0.4537 0.2458; neighbours 4 O at 1.50–1.59 Å
P ×2 at 0.8647 0.0334 0.3069; neighbours 4 O at 1.49–1.58 Å
O ×2 at 0.8743 0.5602 0.8613; neighbours 1 P at 1.50 Å, 2 Sr at 2.37–2.62 Å
O ×2 at 0.5993 0.5172 0.1763; neighbours 1 P at 1.50 Å, 2 Sr at 2.44–2.89 Å
O ×2 at 0.6142 0.7734 0.7376; neighbours 1 P at 1.59 Å, 1 Mn at 1.82 Å, 1 Sr at 3.04 Å
O ×2 at 0.9219 0.0989 0.6982; neighbours 1 P at 1.56 Å, 1 Mn at 1.93 Å, 1 Sr at 2.69 Å
O ×2 at 0.9545 0.7491 0.5621; neighbours 1 P at 1.58 Å, 1 Mn at 1.85 Å
O ×2 at 0.2545 0.9772 0.8598; neighbours 1 P at 1.49 Å, 2 Sr at 2.55–2.67 Å
O ×2 at 0.4038 0.6172 0.4217; neighbours 1 P at 1.56 Å, 1 Mn at 1.81 Å
O ×2 at 0.6400 0.9680 0.3856; neighbours 1 P at 1.58 Å, 2 Mn at 2.00–2.17 Å, 1 Sr at 3.07 Å
Volume 146.6 Å³ per formula unit, formation energy -2.526 eV/atom